# Crystal structure (calculated, from a machine-learned potential, ±0.05 eV/atom)

### PtH8O6
Space group Cc (No. 9), 60 atoms in the conventional cell
Cell: a = 8.167 Å, b = 7.384 Å, c = 7.222 Å, β = 92.93 °
H ×4 at 0.7488 0.6260 0.8414; neighbours 1 O at 1.02 Å
H ×4 at 0.1902 0.3335 0.8461; neighbours 1 O at 1.00 Å
H ×4 at 0.2447 0.6256 0.6531; neighbours 1 O at 1.06 Å
H ×4 at 0.9277 0.1836 0.7388; neighbours 1 O at 0.98 Å
H ×4 at 0.8127 0.5643 0.0935; neighbours 1 O at 0.97 Å
H ×4 at 0.0488 0.5132 0.5085; neighbours 1 O at 0.99 Å
H ×4 at 0.0128 0.9472 0.9808; neighbours 1 O at 0.99 Å
H ×4 at 0.9942 0.8380 0.7067; neighbours 1 O at 0.99 Å
Pt ×4 at 0.2500 0.2588 0.5056; neighbours 6 O at 1.99–2.00 Å
O ×4 at 0.1849 0.2221 0.7662; neighbours 2 H at 1.00–1.02 Å, 1 Pt at 2.00 Å
O ×4 at 0.8119 0.2155 0.7427; neighbours 2 H at 0.98–1.06 Å, 1 Pt at 2.00 Å
O ×4 at 0.8357 0.4924 0.9852; neighbours 1 H at 0.97 Å, 1 Pt at 1.99 Å
O ×4 at 0.1698 0.5149 0.5106; neighbours 1 H at 0.99 Å, 1 Pt at 2.00 Å
O ×4 at 0.0242 0.8235 0.9310; neighbours 1 H at 0.99 Å, 1 Pt at 1.99 Å
O ×4 at 0.9752 0.8478 0.5705; neighbours 1 H at 0.99 Å, 1 Pt at 1.99 Å
Volume 108.7 Å³ per formula unit, formation energy -0.946 eV/atom